## Relaxed crystal structure (computed, ±0.05 eV per atom)

### MgZn2Sb2
Space group P-3m1 (No. 164), 5 atoms in the conventional cell
Cell: a = 4.325 Å, c = 7.138 Å
Mg ×1 at 0.0000 0.0000 0.0000; neighbours 6 Sb at 3.02 Å
Zn ×2 at 0.3333 0.6667 0.6229; neighbours 4 Sb at 2.69–2.76 Å
Sb ×2 at 0.3333 0.6667 0.2369; neighbours 4 Zn at 2.69–2.76 Å, 3 Mg at 3.02 Å
Volume 115.6 Å³ per formula unit, formation energy -1.11 eV per formula unit